## Sr4MgFe4O11 polymorphs (calculated, from a machine-learned potential, ±13 kJ/mol)

A) P1, 255.2 Å³ per formula unit, energy above the lowest 159.4 kJ/mol
   Sr: 8 to 11 O at 2.33–3.30 Å
   Mg: 5 O at 1.98–2.09 Å
   Fe: 5 to 6 O at 1.87–2.11 Å
   O: 1 to 2 Fe at 1.87–2.11 Å, 0 to 1 Mg at 1.98–2.09 Å, 2 to 4 Sr at 2.33–3.30 Å

B) Pm, 255.1 Å³ per formula unit, energy above the lowest 159.4 kJ/mol
   Sr: 8 to 11 O at 2.32–3.37 Å
   Mg: 5 O at 1.98–2.09 Å
   Fe: 5 to 6 O at 1.87–2.10 Å
   O: 1 to 2 Fe at 1.87–2.10 Å, 0 to 1 Mg at 1.98–2.09 Å, 3 to 4 Sr at 2.32–3.37 Å

C) P1, 262.7 Å³ per formula unit, energy above the lowest 0.0 kJ/mol
   Sr: 7 to 10 O at 2.36–3.33 Å
   Mg: 5 O at 1.91–2.25 Å
   Fe: 5 to 6 O at 1.86–2.25 Å
   O: 1 to 2 Fe at 1.86–2.25 Å, 0 to 1 Mg at 1.91–2.25 Å, 2 to 4 Sr at 2.36–3.33 Å